Crystal structures (calculated, ±0.05 eV per atom)

### BaZnTi4O8
Space group P1 (No. 1), 14 atoms in the conventional cell
Cell: a = 5.271 Å, b = 5.747 Å, c = 9.200 Å, α = 73.96 °, β = 73.47 °, γ = 63.17 °
Ba ×1 at 0.9687 0.0217 0.9862
Ti ×1 at 0.7171 0.7789 0.7507
Ti ×1 at 0.3536 0.4051 0.8107
Ti ×1 at 0.5890 0.6246 0.1974
Ti ×1 at 0.2376 0.2519 0.2366
Zn ×1 at 0.8786 0.8221 0.4424
O ×1 at 0.3624 0.7247 0.7769
O ×1 at 0.0275 0.4313 0.7664
O ×1 at 0.6758 0.1245 0.7448
O ×1 at 0.5751 0.3002 0.2428
O ×1 at 0.2589 0.9011 0.2772
O ×1 at 0.9151 0.5946 0.2534
O ×1 at 0.6365 0.7277 0.9975
O ×1 at 0.3042 0.2915 0.0168
Volume 234.8 Å³ per formula unit, formation energy -37.96 eV per formula unit

### LiNbAs2
Space group Cm (No. 8), 48 atoms in the conventional cell
Cell: a = 9.053 Å, b = 3.467 Å, c = 26.369 Å, β = 92.18 °
Li ×2 at 0.1186 0.0000 0.4143
Li ×2 at 0.2552 0.5000 0.3310
Li ×2 at 0.3386 0.0000 0.2439
Li ×2 at 0.4746 0.5000 0.1673
Li ×2 at 0.0625 0.5000 0.0828
Li ×2 at 0.1789 0.0000 0.0051
Nb ×2 at 0.3787 0.5000 0.9265
Nb ×2 at 0.0783 0.5000 0.8390
Nb ×2 at 0.2787 0.0000 0.7551
Nb ×2 at 0.4790 0.5000 0.6701
Nb ×2 at 0.1806 0.5000 0.5852
Nb ×2 at 0.3786 0.0000 0.5002
As ×2 at 0.3940 0.5000 0.0276
As ×2 at 0.0885 0.5000 0.9362
As ×2 at 0.2939 0.0000 0.8549
As ×2 at 0.4932 0.5000 0.7692
As ×2 at 0.1953 0.5000 0.6848
As ×2 at 0.3976 0.0000 0.6004
As ×2 at 0.0993 0.0000 0.5157
As ×2 at 0.3323 0.5000 0.4285
As ×2 at 0.4771 0.0000 0.3373
As ×2 at 0.0567 0.0000 0.2766
As ×2 at 0.1920 0.5000 0.1798
As ×2 at 0.2753 0.0000 0.1184
Volume 68.9 Å³ per formula unit, formation energy -2.37 eV per formula unit

### YNbO4
Space group I4_1/a (No. 88), 24 atoms in the conventional cell, origin choice 2
Cell: a = 5.173 Å, c = 10.901 Å
Y ×4 at 0.5000 0.7500 0.1250
Nb ×4 at 0.0000 0.2500 0.1250
O ×16 at 0.7508 0.4288 0.0345
Volume 72.9 Å³ per formula unit, formation energy -20.85 eV per formula unit

### Rb2AgBiF6
Space group Fm-3m (No. 225), 40 atoms in the conventional cell
Cell: a = 9.204 Å
Rb ×8 at 0.2500 0.7500 0.2500
Ag ×4 at 0.0000 0.0000 0.5000
Bi ×4 at 0.5000 0.0000 0.5000
F ×24 at 0.2417 0.0000 0.0000
Volume 194.9 Å³ per formula unit, formation energy -23.27 eV per formula unit

### Ba2MgTmRuO6
Space group P1 (No. 1), 11 atoms in the conventional cell
Cell: a = 5.716 Å, b = 5.723 Å, c = 6.363 Å, α = 64.02 °, β = 63.44 °, γ = 60.53 °
Ba ×1 at 0.5853 0.6403 0.1359
Ba ×1 at 0.3442 0.3987 0.8553
Tm ×1 at 0.7947 0.8467 0.5074
Mg ×1 at 0.1398 0.1998 0.4672
Ru ×1 at 0.9675 0.0231 0.9873
O ×1 at 0.3608 0.9222 0.7474
O ×1 at 0.9191 0.4205 0.7453
O ×1 at 0.0187 0.6092 0.2321
O ×1 at 0.8590 0.9783 0.7478
O ×1 at 0.5608 0.1317 0.2301
O ×1 at 0.0854 0.0691 0.2297
Volume 155.6 Å³ per formula unit, formation energy -29.90 eV per formula unit

### LaBi7Ti6O24
Space group P1 (No. 1), 38 atoms in the conventional cell
Cell: a = 5.397 Å, b = 5.415 Å, c = 16.620 Å, α = 99.33 °, β = 90.01 °, γ = 90.29 °
La ×1 at 0.5081 0.7693 0.6262
Ti ×1 at 0.5193 0.1993 0.5010
Ti ×1 at 0.0152 0.6993 0.5003
Ti ×1 at 0.5082 0.3134 0.7572
Ti ×1 at 0.0139 0.5637 0.2417
Ti ×1 at 0.5170 0.0624 0.2417
Ti ×1 at 0.0140 0.8258 0.7580
Bi ×1 at 0.9916 0.0340 0.0756
Bi ×1 at 0.4899 0.9618 0.9210
Bi ×1 at 0.0325 0.4642 0.9210
Bi ×1 at 0.5309 0.5298 0.0747
Bi ×1 at 0.9963 0.3031 0.6387
Bi ×1 at 0.5054 0.6747 0.3648
Bi ×1 at 0.0155 0.1755 0.3643
O ×1 at 0.4631 0.3623 0.8638
O ×1 at 0.9662 0.5031 0.1363
O ×1 at 0.2717 0.7240 1.0000
O ×1 at 0.7717 0.7231 0.9988
O ×1 at 0.7287 0.8758 0.4921
O ×1 at 0.3060 0.4621 0.5142
O ×1 at 0.7876 0.8355 0.2757
O ×1 at 0.2845 0.5589 0.7252
O ×1 at 0.5794 0.2402 0.6185
O ×1 at 0.0789 0.5997 0.3825
O ×1 at 0.5648 0.0117 0.1363
O ×1 at 0.0645 0.8640 0.8649
O ×1 at 0.2485 0.0573 0.7246
O ×1 at 0.7519 0.3333 0.2777
O ×1 at 0.7378 0.0238 0.7463
O ×1 at 0.2295 0.2674 0.2545
O ×1 at 0.4610 0.0873 0.3830
O ×1 at 0.9643 0.7012 0.6179
O ×1 at 0.3100 0.7630 0.2526
O ×1 at 0.8003 0.5183 0.7460
O ×1 at 0.7545 0.2239 0.9989
O ×1 at 0.2556 0.2250 0.9999
O ×1 at 0.2455 0.9525 0.5192
O ×1 at 0.8087 0.3754 0.4850
Volume 479.3 Å³ per formula unit, formation energy -91.42 eV per formula unit

### CrU8S17
Space group C2/m (No. 12), 52 atoms in the conventional cell
Cell: a = 13.205 Å, b = 8.382 Å, c = 10.399 Å, β = 101.40 °
U ×8 at 0.0594 0.7562 0.2029
U ×4 at 0.7045 0.5000 0.9550
U ×4 at 0.1812 0.5000 0.5215
Cr ×2 at 0.0000 0.0000 0.5000
S ×8 at 0.1271 0.6952 0.9666
S ×8 at 0.1328 0.8122 0.4722
S ×4 at 0.7106 0.5000 0.2205
S ×4 at 0.5566 0.5000 0.7264
S ×4 at 0.8020 0.5000 0.7437
S ×4 at 0.0201 0.5000 0.6682
S ×2 at 0.0000 0.0000 0.0000
Volume 564.2 Å³ per formula unit, formation energy -46.55 eV per formula unit

### Ba2MgLuSbO6
Space group P1 (No. 1), 11 atoms in the conventional cell
Cell: a = 5.620 Å, b = 5.771 Å, c = 6.495 Å, α = 112.45 °, β = 100.35 °, γ = 99.98 °
Ba ×1 at 0.4457 0.7283 0.6451
Ba ×1 at 0.8031 0.1759 0.4768
Lu ×1 at 0.4490 0.4745 0.0741
Mg ×1 at 0.9376 0.4811 0.1179
Sb ×1 at 0.1143 0.9156 0.0251
O ×1 at 0.6268 0.2218 0.8686
O ×1 at 0.7447 0.5685 0.3771
O ×1 at 0.7822 0.7801 0.0508
O ×1 at 0.2958 0.8485 0.2781
O ×1 at 0.1680 0.3057 0.2371
O ×1 at 0.1328 0.5001 0.8493
Volume 184.6 Å³ per formula unit, formation energy -30.42 eV per formula unit